## Crystal structures (computed, from a machine-learned potential, ±0.05 eV/atom)

LiYb4Ge4
Space group Pnma (No. 62), 36 atoms in the conventional cell
Cell: a = 7.067 Å, b = 14.680 Å, c = 7.646 Å
Li ×4 at 0.1585 0.7500 0.0208; neighbours 3 Ge at 2.68–2.81 Å, 8 Yb at 3.31–3.47 Å
Yb ×8 at 0.8272 0.8729 0.8262; neighbours 6 Ge at 2.84–2.98 Å, 2 Li at 3.31–3.42 Å, 8 Yb at 3.61–4.10 Å
Yb ×8 at 0.9873 0.9027 0.3146; neighbours 7 Ge at 2.98–3.37 Å, 2 Li at 3.40–3.47 Å, 9 Yb at 3.67–4.48 Å
Ge ×4 at 0.7203 0.2500 0.6334; neighbours 1 Ge at 2.53 Å, 2 Li at 2.78–2.81 Å, 6 Yb at 2.98–3.07 Å
Ge ×8 at 0.3375 0.0373 0.4651; neighbours 1 Ge at 2.60 Å, 7 Yb at 2.84–3.37 Å
Ge ×4 at 0.0181 0.7500 0.5916; neighbours 1 Ge at 2.53 Å, 1 Li at 2.68 Å, 6 Yb at 2.88–3.09 Å
Volume 198.3 Å³ per formula unit, formation energy −0.657 eV/atom

---

La4B4Br5
Space group C2/m (No. 12), 52 atoms in the conventional cell
Cell: a = 18.144 Å, b = 4.294 Å, c = 19.210 Å, β = 118.14 °
La ×4 at 0.3384 0.0000 0.2247; neighbours 4 B at 2.62–2.83 Å, 5 Br at 3.06–3.24 Å
La ×4 at 0.1243 0.5000 0.1247; neighbours 4 B at 2.65–2.67 Å, 4 Br at 3.06–3.22 Å
La ×4 at 0.1142 0.0000 0.3022; neighbours 4 B at 2.62–2.81 Å, 5 Br at 3.09–3.17 Å
La ×4 at 0.3416 0.5000 0.4165; neighbours 4 B at 2.67 Å, 6 Br at 3.19–3.67 Å
B ×8 at 0.2312 0.3146 0.2706; neighbours 3 B at 1.59–1.67 Å, 4 La at 2.67–2.83 Å
B ×4 at 0.2727 0.0000 0.3262; neighbours 3 B at 1.67–1.96 Å, 4 La at 2.67–2.72 Å
B ×4 at 0.1890 0.0000 0.2141; neighbours 3 B at 1.67–1.96 Å, 4 La at 2.62–2.65 Å
Br ×4 at 0.2761 0.5000 0.0951; neighbours 3 La at 3.06 Å
Br ×4 at 0.9573 0.0000 0.3329; neighbours 4 La at 3.06–3.19 Å
Br ×4 at 0.1675 0.5000 0.4329; neighbours 5 La at 3.09–3.67 Å
Br ×4 at 0.9937 0.5000 0.1856; neighbours 4 La at 3.10–3.24 Å
Br ×2 at 0.0000 0.0000 0.0000; neighbours 4 La at 3.22 Å
Br ×2 at 0.0000 0.5000 0.5000; neighbours 4 La at 3.33 Å
Volume 329.9 Å³ per formula unit, formation energy −1.477 eV/atom

---

Na3Mg2P5O16
Space group P2/c (No. 13), 52 atoms in the conventional cell
Cell: a = 5.152 Å, b = 6.817 Å, c = 18.500 Å, β = 90.15 °
Na ×4 at 0.2522 0.6466 0.0322; neighbours 6 O at 2.31–3.00 Å
Na ×2 at 0.5000 0.0324 0.7500; neighbours 4 O at 2.34–2.50 Å
Mg ×4 at 0.2695 0.1784 0.0915; neighbours 6 O at 2.02–2.19 Å
P ×2 at 0.0000 0.7422 0.7500; neighbours 4 O at 1.48–1.58 Å
P ×4 at 0.7565 0.4746 0.1302; neighbours 4 O at 1.49–1.58 Å
P ×4 at 0.2263 0.8789 0.4167; neighbours 4 O at 1.50–1.65 Å
O ×4 at 0.9628 0.3983 0.0807; neighbours 1 P at 1.50 Å, 1 Mg at 2.19 Å, 2 Na at 2.38–2.43 Å
O ×4 at 0.2124 0.7016 0.3559; neighbours 2 P at 1.58–1.65 Å
O ×4 at 0.1943 0.5974 0.7895; neighbours 2 P at 1.58 Å
O ×4 at 0.4835 0.4326 0.1090; neighbours 1 P at 1.49 Å, 1 Mg at 2.08 Å, 2 Na at 2.36–3.00 Å
O ×4 at 0.3989 0.9732 0.8803; neighbours 1 P at 1.50 Å, 1 Mg at 2.06 Å, 1 Na at 2.50 Å
O ×4 at 0.8392 0.1466 0.3020; neighbours 1 P at 1.48 Å, 1 Mg at 2.06 Å, 1 Na at 2.34 Å
O ×4 at 0.6575 0.2168 0.5167; neighbours 1 P at 1.52 Å, 1 Mg at 2.05 Å, 1 Na at 2.31 Å
O ×4 at 0.9475 0.9361 0.4268; neighbours 1 P at 1.50 Å, 1 Mg at 2.02 Å, 1 Na at 2.35 Å
Volume 324.9 Å³ per formula unit, formation energy −2.702 eV/atom

---

CrPdP
Space group P-62m (No. 189), 9 atoms in the conventional cell
Cell: a = 6.339 Å, c = 3.569 Å
Cr ×3 at 0.0000 0.3956 0.5000; neighbours 5 P at 2.51–2.64 Å, 6 Pd at 2.79–2.84 Å, 4 Cr at 3.37 Å
P ×2 at 0.3333 0.6667 0.0000; neighbours 3 Pd at 2.35 Å, 6 Cr at 2.64 Å
P ×1 at 0.0000 0.0000 0.5000; neighbours 6 Pd at 2.46 Å, 3 Cr at 2.51 Å
Pd ×3 at 0.0000 0.7335 0.0000; neighbours 4 P at 2.35–2.46 Å, 6 Cr at 2.79–2.84 Å, 2 Pd at 2.93 Å
Volume 41.4 Å³ per formula unit, formation energy −0.417 eV/atom

---

YbCu4Au
Space group F-43m (No. 216), 24 atoms in the conventional cell
Cell: a = 7.036 Å
Yb ×4 at 0.5000 0.5000 0.0000; neighbours 12 Cu at 2.92 Å, 4 Au at 3.05 Å
Cu ×16 at 0.8757 0.3757 0.1243; neighbours 6 Cu at 2.47–2.50 Å, 3 Au at 2.92 Å, 3 Yb at 2.92 Å
Au ×4 at 0.7500 0.7500 0.2500; neighbours 12 Cu at 2.92 Å, 4 Yb at 3.05 Å
Volume 87.1 Å³ per formula unit, formation energy −0.254 eV/atom

---

K2LiTaF6
Space group Immm (No. 71), 20 atoms in the conventional cell
Cell: a = 5.566 Å, b = 6.050 Å, c = 8.117 Å
K ×4 at 0.0000 0.0000 0.2455; neighbours 12 F at 2.78–3.03 Å
Li ×2 at 0.0000 0.5000 0.5000; neighbours 6 F at 2.01–2.04 Å
Ta ×2 at 0.5000 0.0000 0.5000; neighbours 6 F at 2.04–2.08 Å
F ×8 at 0.7384 0.2646 0.5000; neighbours 1 Li at 2.04 Å, 1 Ta at 2.08 Å, 4 K at 2.79–2.99 Å
F ×4 at 0.5000 0.0000 0.7518; neighbours 1 Li at 2.01 Å, 1 Ta at 2.04 Å, 4 K at 2.78–3.03 Å
Volume 136.7 Å³ per formula unit, formation energy −2.951 eV/atom